## Crystal structures (computed, ±0.05 eV/atom)

### PbHo2S4
Space group Pnma (No. 62), 28 atoms in the conventional cell
Cell: a = 11.861 Å, b = 3.956 Å, c = 14.280 Å
Ho ×4 at 0.9358 0.2500 0.8903
Ho ×4 at 0.9167 0.2500 0.3980
Pb ×4 at 0.2736 0.2500 0.8395
S ×4 at 0.7070 0.2500 0.3266
S ×4 at 0.6288 0.2500 0.0257
S ×4 at 0.5142 0.2500 0.7878
S ×4 at 0.9131 0.2500 0.0778
Volume 167.5 Å³ per formula unit, formation energy -1.853 eV/atom

### ErNi4
Space group C2/m (No. 12), 30 atoms in the conventional cell
Cell: a = 4.809 Å, b = 8.390 Å, c = 10.152 Å, β = 99.38 °
Er ×2 at 0.5000 0.5000 0.0000
Er ×4 at 0.3730 0.5000 0.6446
Ni ×4 at 0.0000 0.3342 0.0000
Ni ×4 at 0.4314 0.0000 0.8001
Ni ×8 at 0.6834 0.2502 0.8025
Ni ×8 at 0.8645 0.3268 0.5954
Volume 67.4 Å³ per formula unit, formation energy -0.353 eV/atom

### BaFe2Se3
Space group Cmcm (No. 63), 24 atoms in the conventional cell
Cell: a = 9.113 Å, b = 11.856 Å, c = 5.434 Å
Ba ×4 at 0.5000 0.1882 0.7500
Fe ×8 at 0.1481 0.0000 0.0000
Se ×4 at 0.5000 0.6283 0.7500
Se ×8 at 0.2930 0.8760 0.7500
Volume 146.8 Å³ per formula unit, formation energy -1.020 eV/atom

### RbInCl3
Space group Fm-3m (No. 225), 40 atoms in the conventional cell
Cell: a = 10.842 Å
Rb ×8 at 0.2500 0.7500 0.7500
In ×4 at 0.0000 0.0000 0.0000
In ×4 at 0.5000 0.0000 0.0000
Cl ×24 at 0.7301 0.0000 0.0000
Volume 159.3 Å³ per formula unit, formation energy -1.642 eV/atom


## Crystal structure (±5 kJ/mol per atom)

### Na2MnH8N4
Space group P2_1/c (No. 14), 60 atoms in the conventional cell
Cell: a = 6.146 Å, b = 14.379 Å, c = 7.089 Å, β = 116.25 °
Na ×4 at 0.2498 0.5594 0.9632; neighbours 6 N at 2.48–2.73 Å
Na ×4 at 0.7221 0.6469 0.8579; neighbours 5 N at 2.43–3.05 Å
Mn ×4 at 0.7650 0.6161 0.3381; neighbours 4 N at 2.10–2.16 Å
H ×4 at 0.1391 0.6695 0.6762; neighbours 1 N at 1.02 Å
H ×4 at 0.9184 0.7241 0.6817; neighbours 1 N at 1.02 Å
H ×4 at 0.1393 0.6362 0.2592; neighbours 1 N at 1.02 Å
H ×4 at 0.0943 0.5283 0.2773; neighbours 1 N at 1.02 Å
H ×4 at 0.3375 0.7809 0.6333; neighbours 1 N at 1.02 Å
H ×4 at 0.4999 0.7541 0.5163; neighbours 1 N at 1.02 Å
H ×4 at 0.5501 0.5012 0.6538; neighbours 1 N at 1.02 Å
H ×4 at 0.3120 0.5585 0.6100; neighbours 1 N at 1.02 Å
N ×4 at 0.9657 0.6592 0.6554; neighbours 2 H at 1.02 Å, 1 Mn at 2.12 Å, 2 Na at 2.50–2.55 Å
N ×4 at 0.0069 0.5868 0.1986; neighbours 2 H at 1.02 Å, 1 Mn at 2.16 Å, 3 Na at 2.43–2.72 Å
N ×4 at 0.5099 0.7152 0.1493; neighbours 2 H at 1.02 Å, 1 Mn at 2.10 Å, 3 Na at 2.47–3.05 Å
N ×4 at 0.4314 0.5132 0.7160; neighbours 2 H at 1.02 Å, 1 Mn at 2.16 Å, 3 Na at 2.48–2.55 Å
Volume 140.5 Å³ per formula unit, formation energy -530 kJ/mol